Crystal structures (calculated, ±0.05 eV per atom)

Ta2Co3Ga
Space group P6_3/mmc (No. 194), 12 atoms in the conventional cell
Cell: a = 4.878 Å, c = 7.658 Å
Ta ×4 at 0.6667 0.3333 0.9392; neighbours 9 Co at 2.74–2.84 Å, 3 Ga at 2.85 Å, 4 Ta at 2.90–2.97 Å
Ga ×2 at 0.0000 0.0000 0.0000; neighbours 6 Co at 2.40 Å, 6 Ta at 2.85 Å
Co ×6 at 0.1717 0.3433 0.7500; neighbours 4 Co at 2.37–2.51 Å, 2 Ga at 2.40 Å, 6 Ta at 2.74–2.84 Å
Volume 78.9 Å³ per formula unit, formation energy −2.01 eV per formula unit

TaCo2Ga
Space group Fm-3m (No. 225), 16 atoms in the conventional cell
Cell: a = 5.923 Å
Ta ×4 at 0.0000 0.5000 0.0000; neighbours 8 Co at 2.56 Å, 6 Ga at 2.96 Å, 12 Ta at 4.19 Å
Ga ×4 at 0.0000 0.5000 0.5000; neighbours 8 Co at 2.56 Å, 6 Ta at 2.96 Å
Co ×8 at 0.7500 0.7500 0.2500; neighbours 4 Ga at 2.56 Å, 4 Ta at 2.56 Å, 6 Co at 2.96 Å
Volume 51.9 Å³ per formula unit, formation energy −1.66 eV per formula unit

Tb3Co3Ga
Space group Cmcm (No. 63), 28 atoms in the conventional cell
Cell: a = 4.071 Å, b = 10.036 Å, c = 12.910 Å
Tb ×8 at 0.5000 0.2080 0.8960; neighbours 6 Co at 2.85–2.94 Å, 3 Ga at 3.21 Å, 8 Tb at 3.45–4.07 Å
Tb ×4 at 0.5000 0.4962 0.7500; neighbours 7 Co at 2.85–3.03 Å, 2 Ga at 3.23 Å, 8 Tb at 3.45–4.07 Å
Ga ×4 at 0.5000 0.5000 0.0000; neighbours 4 Co at 2.50 Å, 8 Tb at 3.21–3.23 Å
Co ×8 at 0.0000 0.4188 0.9068; neighbours 2 Co at 2.36–2.91 Å, 2 Ga at 2.50 Å, 6 Tb at 2.85–2.97 Å
Co ×4 at 0.0000 0.2976 0.7500; neighbours 2 Co at 2.36 Å, 7 Tb at 2.85–3.03 Å
Volume 131.9 Å³ per formula unit, formation energy −2.40 eV per formula unit

TbCo3Ga2
Space group P-62m (No. 189), 18 atoms in the conventional cell
Cell: a = 8.762 Å, c = 4.024 Å
Tb ×2 at 0.3333 0.6667 0.0000; neighbours 9 Co at 3.07–3.09 Å, 9 Ga at 3.22–3.23 Å, 2 Tb at 4.02 Å
Tb ×1 at 0.0000 0.0000 0.5000; neighbours 12 Co at 2.74–3.29 Å, 6 Ga at 3.13 Å, 2 Tb at 4.02 Å
Ga ×3 at 0.5040 0.0000 0.5000; neighbours 6 Co at 2.40–2.67 Å, 2 Ga at 2.85 Å, 4 Tb at 3.23 Å
Ga ×3 at 0.2734 0.0000 0.0000; neighbours 6 Co at 2.43–2.50 Å, 2 Ga at 2.85 Å, 4 Tb at 3.13–3.22 Å
Co ×6 at 0.1806 0.3615 0.5000; neighbours 4 Ga at 2.40–2.46 Å, 4 Co at 2.45–2.74 Å, 3 Tb at 2.74–3.07 Å
Co ×3 at 0.7035 0.0000 0.0000; neighbours 4 Co at 2.45 Å, 4 Ga at 2.50–2.67 Å, 4 Tb at 3.09–3.29 Å
Volume 89.2 Å³ per formula unit, formation energy −2.45 eV per formula unit

TbCo3Ga2
Space group P6/mmm (No. 191), 18 atoms in the conventional cell
Cell: a = 8.926 Å, c = 3.862 Å
Tb ×2 at 0.3333 0.6667 0.5000; neighbours 12 Co at 3.02–3.22 Å, 6 Ga at 3.07 Å, 2 Tb at 3.86 Å
Tb ×1 at 0.0000 0.0000 0.0000; neighbours 6 Co at 2.83 Å, 12 Ga at 3.40 Å, 2 Tb at 3.86 Å
Ga ×6 at 0.6866 0.0000 0.5000; neighbours 6 Co at 2.42–2.55 Å, 2 Ga at 2.80 Å, 4 Tb at 3.07–3.40 Å
Co ×6 at 0.1830 0.3659 0.0000; neighbours 4 Ga at 2.42 Å, 4 Co at 2.46–2.83 Å, 3 Tb at 2.83–3.02 Å
Co ×3 at 0.5000 0.0000 0.0000; neighbours 4 Co at 2.46 Å, 4 Ga at 2.55 Å, 4 Tb at 3.22 Å
Volume 88.8 Å³ per formula unit, formation energy −2.38 eV per formula unit

Tb6Co7Ga21
Space group P4/mbm (No. 127), 68 atoms in the conventional cell
Cell: a = 16.529 Å, c = 4.131 Å
Tb ×4 at 0.1067 0.6067 0.5000; neighbours 12 Ga at 3.05–3.26 Å, 6 Co at 3.22–3.32 Å, 2 Tb at 4.13 Å
Tb ×8 at 0.6572 0.5879 0.0000; neighbours 11 Ga at 2.89–3.16 Å, 3 Co at 2.98–3.36 Å, 4 Tb at 4.13–4.21 Å
Ga ×2 at 0.0000 0.5000 0.0000; neighbours 4 Co at 2.55 Å, 4 Ga at 2.71 Å, 4 Tb at 3.24 Å
Ga ×4 at 0.3201 0.8201 0.0000; neighbours 3 Co at 2.38–2.42 Å, 2 Tb at 3.09 Å
Ga ×4 at 0.4247 0.9247 0.5000; neighbours 4 Co at 2.49 Å, 4 Ga at 2.60–2.71 Å, 2 Tb at 3.05 Å
Ga ×8 at 0.5745 0.7578 0.0000; neighbours 2 Co at 2.39–2.41 Å, 4 Ga at 2.81–2.85 Å, 4 Tb at 3.09–3.16 Å
Ga ×8 at 0.5316 0.6113 0.5000; neighbours 4 Ga at 2.70–2.94 Å, 2 Co at 2.81 Å, 4 Tb at 2.95 Å
Ga ×8 at 0.6794 0.7097 0.5000; neighbours 2 Co at 2.47 Å, 4 Ga at 2.59–2.94 Å, 3 Tb at 2.91–3.26 Å
Ga ×8 at 0.7708 0.5433 0.5000; neighbours 2 Co at 2.45 Å, 4 Ga at 2.60–2.91 Å, 3 Tb at 2.89–3.20 Å
Co ×4 at 0.2181 0.7181 0.0000; neighbours 7 Ga at 2.38–2.47 Å, 4 Tb at 3.32–3.36 Å
Co ×8 at 0.9635 0.6497 0.0000; neighbours 7 Ga at 2.39–2.55 Å, 1 Co at 2.65 Å, 3 Tb at 3.22–3.30 Å
Co ×2 at 0.5000 0.5000 0.0000; neighbours 8 Ga at 2.81 Å, 4 Tb at 2.98 Å
Volume 564.3 Å³ per formula unit, formation energy −18.65 eV per formula unit

TbCoGa
Space group Pnma (No. 62), 12 atoms in the conventional cell
Cell: a = 6.765 Å, b = 4.172 Å, c = 7.511 Å
Tb ×4 at 0.0203 0.2500 0.1894; neighbours 6 Co at 2.86–3.55 Å, 6 Ga at 3.01–3.12 Å, 6 Tb at 3.50–4.17 Å
Ga ×4 at 0.1627 0.2500 0.5695; neighbours 4 Co at 2.51–2.60 Å, 6 Tb at 3.01–3.12 Å
Co ×4 at 0.7813 0.2500 0.6103; neighbours 4 Ga at 2.51–2.60 Å, 6 Tb at 2.86–3.55 Å
Volume 53.0 Å³ per formula unit, formation energy −1.54 eV per formula unit

Tb8CoGa3
Space group P6_3mc (No. 186), 24 atoms in the conventional cell
Cell: a = 10.031 Å, c = 6.809 Å
Tb ×6 at 0.6566 0.8283 0.9923; neighbours 1 Co at 2.84 Å, 4 Ga at 2.94–3.71 Å, 11 Tb at 3.30–4.53 Å
Tb ×2 at 0.3333 0.6667 0.6675; neighbours 2 Co at 2.66–4.15 Å, 3 Ga at 3.07 Å, 12 Tb at 3.43–4.84 Å
Tb ×6 at 0.0688 0.5344 0.2927; neighbours 2 Co at 2.80–3.93 Å, 4 Ga at 3.15–3.69 Å, 11 Tb at 3.30–4.84 Å
Tb ×2 at 0.0000 0.0000 0.2709; neighbours 6 Ga at 3.27–3.38 Å, 8 Tb at 3.34–3.54 Å
Ga ×6 at 0.6712 0.8356 0.5370; neighbours 11 Tb at 2.94–3.71 Å
Co ×2 at 0.3333 0.6667 0.0586; neighbours 11 Tb at 2.66–4.15 Å
Volume 296.7 Å³ per formula unit, formation energy −5.14 eV per formula unit